## Lowest-energy products of mixtures of solids, 0 K (calculated, from a machine-learned potential)

Sr3N2 + Ca3N2: no products of lower energy found

CeCl3 + Lu: no products of lower energy found


CeBr3 + TlBr: no products of lower energy found
2 ErF3 + 5 AuF3 → Er2Au5F21   -23 ± 5 kcal/mol


SrO + MgO: no products of lower energy found

H2O + In2O3 ⟶ 2 InHO2
Formation energies (eV): H2O -3.349; In2O3 -9.625; InHO2 -6.568.
ΔE = 2×(-6.568) − 1×(-3.349) − 1×(-9.625) ≈ -0.16 ± 0.3 eV

ZrF4 + SnF2: no products of lower energy found

B2O3 + Sn: no products of lower energy found

TlCl + Pt: no products of lower energy found

CeSe2 + Pu ⟶ CeSe + PuSe
Formation energies (eV): CeSe2 -5.895; Pu 0.000; CeSe -4.338; PuSe -3.831.
ΔE = 1×(-4.338) + 1×(-3.831) − 1×(-5.895) − 1×(0.000) ≈ -2.27 ± 0.15 eV

SbF5 + MoF6: no products of lower energy found

WBr6 + PBr5: no products of lower energy found


GeO2 + Ce → Ge + CeO2
Formation energies (eV): GeO2 -6.012; Ce 0.000; Ge 0.000; CeO2 -11.436.
ΔE = 1×(0.000) + 1×(-11.436) − 1×(-6.012) − 1×(0.000) ≈ -5.42 ± 0.08 eV

Cs2O + Pm2O3: no products of lower energy found

2 MnO2 + Er2O3 → Er2Mn2O7
Formation energies (eV): MnO2 -5.496; Er2O3 -19.686; Er2Mn2O7 -31.969.
ΔE = 1×(-31.969) − 2×(-5.496) − 1×(-19.686) ≈ -1.29 ± 0.18 eV

ZrO2 + Fe: no products of lower energy found

SnF2 + YF3: no products of lower energy found

HCl + ScCl3: no products of lower energy found

In2O3 + 2 Nd → 2 In + Nd2O3
Formation energies (eV): In2O3 -9.62; Nd 0.00; In 0.00; Nd2O3 -18.72.
ΔE = 2×(0.00) + 1×(-18.72) − 1×(-9.62) − 2×(0.00) = -9.10 ± 0.14 eV

Ag2Te + MnTe: no products of lower energy found